# Crystal structures (computed, machine-learned potential, ±3 kJ/mol per atom)

K4PSe3O16
Space group P1 (No. 1), 24 atoms in the conventional cell
Cell: a = 7.512 Å, b = 7.613 Å, c = 7.714 Å, α = 118.27 °, β = 97.81 °, γ = 90.60 °
K ×1 at 0.3499 0.7904 0.2716; neighbours 9 O at 2.74–3.29 Å
K ×1 at 0.6486 0.2067 0.7182; neighbours 9 O at 2.74–3.09 Å
K ×1 at 0.9449 0.7186 0.7391; neighbours 10 O at 2.75–3.28 Å
K ×1 at 0.0653 0.2835 0.2652; neighbours 10 O at 2.75–3.39 Å
P ×1 at 0.4447 0.7234 0.7577; neighbours 4 O at 1.52 Å
Se ×1 at 0.8736 0.7752 0.2381; neighbours 4 O at 1.60–1.69 Å
Se ×1 at 0.1282 0.2156 0.7548; neighbours 4 O at 1.60–1.69 Å
Se ×1 at 0.5340 0.2858 0.2540; neighbours 4 O at 1.61–1.68 Å
O ×1 at 0.5697 0.8293 0.6888; neighbours 1 P at 1.53 Å, 3 K at 2.82–3.29 Å
O ×1 at 0.4364 0.1771 0.3555; neighbours 1 Se at 1.61 Å, 3 K at 2.75–2.99 Å
O ×1 at 0.5906 0.6081 0.8071; neighbours 1 P at 1.53 Å, 2 K at 2.85–2.97 Å
O ×1 at 0.3936 0.3949 0.1669; neighbours 1 Se at 1.61 Å, 2 K at 2.76–2.91 Å
O ×1 at 0.8123 0.5332 0.0712; neighbours 1 Se at 1.69 Å, 2 K at 2.78–3.39 Å
O ×1 at 0.1925 0.4610 0.9059; neighbours 1 Se at 1.69 Å, 2 K at 2.82–3.28 Å
O ×1 at 0.7133 0.8928 0.3499; neighbours 1 Se at 1.60 Å, 2 K at 2.74–2.83 Å
O ×1 at 0.2882 0.0888 0.6508; neighbours 1 Se at 1.60 Å, 2 K at 2.74–2.83 Å
O ×1 at 0.2793 0.6026 0.6069; neighbours 1 P at 1.52 Å, 2 K at 2.83–2.85 Å
O ×1 at 0.7208 0.4275 0.3969; neighbours 1 Se at 1.66 Å, 2 K at 2.81–2.94 Å
O ×1 at 0.9860 0.8856 0.1478; neighbours 1 Se at 1.61 Å, 3 K at 2.75–2.98 Å
O ×1 at 0.0122 0.1183 0.8543; neighbours 1 Se at 1.61 Å, 3 K at 2.75–2.99 Å
O ×1 at 0.3424 0.8521 0.9276; neighbours 1 P at 1.53 Å, 2 K at 2.90–3.07 Å
O ×1 at 0.6687 0.1484 0.0899; neighbours 1 Se at 1.68 Å, 2 K at 3.05–3.09 Å
O ×1 at 0.0129 0.6952 0.3677; neighbours 1 Se at 1.66 Å, 3 K at 2.89–2.91 Å
O ×1 at 0.9918 0.2860 0.6142; neighbours 1 Se at 1.67 Å, 3 K at 2.81–3.00 Å
Volume 383.6 Å³ per formula unit, formation energy -2630 kJ/mol

MgFe6O10F2
Space group Pm (No. 6), 19 atoms in the conventional cell
Cell: a = 6.581 Å, b = 2.887 Å, c = 10.964 Å, β = 105.54 °
Mg ×1 at 0.3298 0.5000 0.1679; neighbours 1 F at 1.92 Å, 5 O at 1.99–2.10 Å
Fe ×1 at 0.9698 0.0000 0.9607; neighbours 4 O at 1.86–2.23 Å, 2 F at 2.09 Å
Fe ×1 at 0.4940 0.5000 0.9594; neighbours 5 O at 1.84–2.10 Å
Fe ×1 at 0.3219 0.0000 0.6666; neighbours 5 O at 1.91 Å, 1 F at 2.11 Å
Fe ×1 at 0.1730 0.5000 0.3788; neighbours 5 O at 1.83–2.05 Å
Fe ×1 at 0.8570 0.5000 0.6653; neighbours 4 O at 1.86–2.09 Å, 2 F at 2.03 Å
Fe ×1 at 0.6889 0.0000 0.3599; neighbours 6 O at 1.88–2.28 Å
O ×1 at 0.6869 0.0000 0.9771; neighbours 3 Fe at 1.90–1.92 Å
O ×1 at 0.3202 0.0000 0.0286; neighbours 2 Mg at 2.09 Å, 3 Fe at 2.10–2.23 Å
O ×1 at 0.3764 0.5000 0.7871; neighbours 3 Fe at 1.84–1.92 Å
O ×1 at 0.3068 0.5000 0.5483; neighbours 3 Fe at 1.83–1.93 Å
O ×1 at 0.9497 0.5000 0.8507; neighbours 3 Fe at 1.86–1.96 Å
O ×1 at 0.0241 0.0000 0.6466; neighbours 3 Fe at 1.86–1.91 Å
O ×1 at 0.9814 0.0000 0.3674; neighbours 3 Fe at 1.90 Å
O ×1 at 0.7054 0.5000 0.4718; neighbours 3 Fe at 1.88–2.09 Å
O ×1 at 0.6400 0.5000 0.2454; neighbours 2 Fe at 1.88 Å, 1 Mg at 1.99 Å
O ×1 at 0.3289 0.0000 0.3066; neighbours 3 Fe at 2.05–2.28 Å, 2 Mg at 2.10 Å
F ×1 at 0.6465 0.0000 0.6771; neighbours 3 Fe at 2.03–2.11 Å
F ×1 at 0.0281 0.5000 0.1034; neighbours 1 Mg at 1.92 Å, 2 Fe at 2.09 Å
Volume 200.7 Å³ per formula unit, formation energy -3264 kJ/mol

BaCaCeNbO6
Space group P-1 (No. 2), 20 atoms in the conventional cell
Cell: a = 5.903 Å, b = 5.917 Å, c = 8.486 Å, α = 90.22 °, β = 90.12 °, γ = 90.15 °
Ba ×2 at 0.5110 0.5210 0.2501; neighbours 10 O at 2.63–3.21 Å
Ca ×2 at 0.0107 0.0231 0.2519; neighbours 6 O at 2.36–3.06 Å
Ce ×1 at 0.0000 0.5000 0.0000; neighbours 6 O at 2.32–2.39 Å
Ce ×1 at 0.5000 0.0000 0.5000; neighbours 6 O at 2.31–2.39 Å
Nb ×1 at 0.5000 0.0000 0.0000; neighbours 6 O at 1.97–2.02 Å
Nb ×1 at 0.0000 0.5000 0.5000; neighbours 6 O at 1.97–2.02 Å
O ×2 at 0.2177 0.1706 0.9380; neighbours 1 Nb at 2.02 Å, 2 Ca at 2.39–3.06 Å, 1 Ce at 2.39 Å, 1 Ba at 2.91 Å
O ×2 at 0.2843 0.6735 0.5050; neighbours 1 Nb at 1.97 Å, 1 Ce at 2.31 Å, 2 Ba at 2.67–2.70 Å
O ×2 at 0.3269 0.7162 0.9874; neighbours 1 Nb at 1.97 Å, 1 Ce at 2.32 Å, 2 Ba at 2.63–2.74 Å
O ×2 at 0.1680 0.2150 0.5594; neighbours 1 Nb at 2.02 Å, 2 Ca at 2.38–2.99 Å, 1 Ce at 2.39 Å, 1 Ba at 2.93 Å
O ×2 at 0.4099 0.0255 0.2288; neighbours 1 Nb at 2.02 Å, 1 Ca at 2.36 Å, 1 Ce at 2.37 Å, 2 Ba at 2.99–3.05 Å
O ×2 at 0.0444 0.4228 0.2711; neighbours 1 Nb at 2.01 Å, 1 Ce at 2.36 Å, 1 Ca at 2.38 Å, 2 Ba at 2.82–3.21 Å
Volume 148.2 Å³ per formula unit, formation energy -3190 kJ/mol